# Relaxed crystal structures (calculated, from a machine-learned potential, ±5 kJ/mol per atom)

### CoO2
Space group Pnma (No. 62), 24 atoms in the conventional cell
Cell: a = 8.218 Å, b = 2.813 Å, c = 9.860 Å
Co ×4 at 0.4145 0.2500 0.1030
Co ×4 at 0.5551 0.7500 0.3837
O ×4 at 0.9150 0.2500 0.0702
O ×4 at 0.0300 0.2500 0.7129
O ×4 at 0.6174 0.2500 0.0201
O ×4 at 0.8034 0.7500 0.8516
Volume 28.5 Å³ per formula unit, formation energy -275 kJ/mol

### CdIBr
Space group R3m (No. 160), 18 atoms in the conventional cell
Cell: a = 4.099 Å, c = 38.995 Å
Cd ×3 at 0.0000 0.0000 0.2880
Cd ×3 at 0.6667 0.3333 0.1212
I ×3 at 0.6667 0.3333 0.3327
I ×3 at 0.0000 0.0000 0.1659
Br ×3 at 0.3333 0.6667 0.0827
Br ×3 at 0.3333 0.6667 0.2495
Volume 94.6 Å³ per formula unit, formation energy -251 kJ/mol

### SrCa3
Space group Fm-3m (No. 225), 16 atoms in the conventional cell
Cell: a = 9.000 Å
Sr ×4 at 0.0000 0.5000 0.5000
Ca ×8 at 0.2500 0.7500 0.7500
Ca ×4 at 0.0000 0.5000 0.0000
Volume 182.3 Å³ per formula unit, formation energy 10 kJ/mol
Same arrangement of atoms: OsGe3, PuHg3, Li3Tl, Mg3Tm

* * *

### Pr2Mo2C3
Space group P2_1/c (No. 14), 28 atoms in the conventional cell
Cell: a = 5.992 Å, b = 6.627 Å, c = 11.669 Å, β = 110.87 °
Pr ×4 at 0.8075 0.2768 0.9049
Pr ×4 at 0.7757 0.4985 0.6347
Mo ×4 at 0.6820 0.4961 0.1185
Mo ×4 at 0.3234 0.2521 0.6537
C ×4 at 0.9971 0.1281 0.6416
C ×4 at 0.5381 0.7274 0.9920
C ×4 at 0.4733 0.9898 0.2466
Volume 108.2 Å³ per formula unit, formation energy -196 kJ/mol

### Os2PtC9O9
Space group Pna2_1 (No. 33), 168 atoms in the conventional cell
Cell: a = 17.607 Å, b = 15.257 Å, c = 10.192 Å
Os ×4 at 0.7165 0.8171 0.2385
Os ×4 at 0.7296 0.3163 0.1790
Os ×4 at 0.8773 0.4705 0.7631
Os ×4 at 0.9228 0.8813 0.6365
Pt ×4 at 0.3143 0.0939 0.9794
Pt ×4 at 0.8299 0.8659 0.4322
C ×4 at 0.2789 0.6064 0.1296
C ×4 at 0.2109 0.2779 0.7291
C ×4 at 0.1019 0.5082 0.0809
C ×4 at 0.2510 0.5697 0.7617
C ×4 at 0.5352 0.3784 0.3110
C ×4 at 0.1169 0.9985 0.1457
C ×4 at 0.8123 0.7662 0.8353
C ×4 at 0.7111 0.2143 0.0681
C ×4 at 0.5407 0.8840 0.2792
C ×4 at 0.9870 0.0747 0.0546
C ×4 at 0.2168 0.4617 0.2747
C ×4 at 0.5613 0.0656 0.3269
C ×4 at 0.3334 0.2219 0.2018
C ×4 at 0.3478 0.2468 0.8626
C ×4 at 0.0514 0.2409 0.0998
C ×4 at 0.3813 0.0318 0.0815
C ×4 at 0.1551 0.7172 0.0922
C ×4 at 0.9068 0.8936 0.3177
O ×4 at 0.1375 0.9278 0.1482
O ×4 at 0.3308 0.8345 0.2162
O ×4 at 0.4105 0.9970 0.4721
O ×4 at 0.4905 0.6251 0.9138
O ×4 at 0.1066 0.7476 0.7197
O ×4 at 0.6856 0.4357 0.5602
O ×4 at 0.0444 0.0874 0.7484
O ×4 at 0.5758 0.0054 0.6452
O ×4 at 0.2291 0.9208 0.7829
O ×4 at 0.1136 0.7893 0.4267
O ×4 at 0.0248 0.3778 0.3646
O ×4 at 0.6642 0.2352 0.4293
O ×4 at 0.2383 0.5051 0.8136
O ×4 at 0.2955 0.8494 0.5098
O ×4 at 0.9941 0.6672 0.2882
O ×4 at 0.5354 0.1883 0.0771
O ×4 at 0.8818 0.2621 0.5054
O ×4 at 0.5654 0.5472 0.5032
Volume 342.2 Å³ per formula unit, formation energy -1353 kJ/mol

### Li3Pr
Space group Fm-3m (No. 225), 16 atoms in the conventional cell
Cell: a = 7.313 Å
Li ×8 at 0.2500 0.2500 0.7500
Li ×4 at 0.0000 0.5000 0.5000
Pr ×4 at 0.5000 0.5000 0.5000
Volume 97.8 Å³ per formula unit, formation energy 81 kJ/mol

### NaCaH10B5O14
Space group P2_1/c (No. 14), 124 atoms in the conventional cell
Cell: a = 6.535 Å, b = 12.463 Å, c = 13.305 Å, β = 99.63 °
Na ×4 at 0.6140 0.9991 0.8256
Ca ×4 at 0.8487 0.0878 0.5958
B ×4 at 0.8414 0.7417 0.4488
B ×4 at 0.0008 0.8580 0.6039
B ×4 at 0.6207 0.8497 0.5447
B ×4 at 0.3530 0.9412 0.6329
B ×4 at 0.2560 0.8099 0.7550
H ×4 at 0.8572 0.7493 0.2956
H ×4 at 0.9863 0.6013 0.4275
H ×4 at 0.4369 0.7550 0.8820
H ×4 at 0.3657 0.1001 0.6599
H ×4 at 0.9453 0.1464 0.8021
H ×4 at 0.0552 0.0366 0.8123
H ×4 at 0.3041 0.9429 0.9547
H ×4 at 0.2376 0.0586 0.9567
H ×4 at 0.5459 0.1796 0.9551
H ×4 at 0.7779 0.1985 0.9514
O ×4 at 0.8364 0.7971 0.3500
O ×4 at 0.8508 0.6246 0.4375
O ×4 at 0.6438 0.7618 0.4850
O ×4 at 0.0159 0.7867 0.5183
O ×4 at 0.7884 0.8993 0.5996
O ×4 at 0.1297 0.9539 0.6013
O ×4 at 0.0612 0.7978 0.7003
O ×4 at 0.4245 0.8823 0.5483
O ×4 at 0.4014 0.8750 0.7272
O ×4 at 0.2964 0.7495 0.8433
O ×4 at 0.4627 0.0426 0.6524
O ×4 at 0.9274 0.0717 0.7807
O ×4 at 0.2776 0.0052 0.9095
O ×4 at 0.6681 0.1437 0.9395
Volume 267.1 Å³ per formula unit, formation energy -6075 kJ/mol